Crystal structures (calculated, machine-learned potential, ±1.5 kcal/mol per atom)

LiPdAl2
Space group Fm-3m (No. 225), 16 atoms in the conventional cell
Cell: a = 6.043 Å
Li ×4 at 0.5000 0.5000 0.0000
Al ×8 at 0.2500 0.7500 0.7500
Pd ×4 at 0.5000 0.0000 0.0000
Volume 55.2 Å³ per formula unit, formation energy -59 kcal/mol
Same arrangement of atoms: ScHfTc2, ScRh2Pb, Tm2RuAg, MnCo2Ga

U2AsP
Space group P4/mmm (No. 123), 4 atoms in the conventional cell
Cell: a = 4.030 Å, c = 5.699 Å
U ×1 at 0.5000 0.5000 0.5000
U ×1 at 0.0000 0.0000 0.0000
As ×1 at 0.0000 0.0000 0.5000
P ×1 at 0.5000 0.5000 0.0000
Volume 92.6 Å³ per formula unit, formation energy -114 kcal/mol
Same arrangement of atoms: YTmTe2, TbErTe2

PrO
Space group Fm-3m (No. 225), 8 atoms in the conventional cell
Cell: a = 4.993 Å
Pr ×4 at 0.0000 0.5000 0.0000
O ×4 at 0.5000 0.5000 0.0000
Volume 31.1 Å³ per formula unit, formation energy -142 kcal/mol
Same arrangement of atoms: MgTe, AgN, SiC, CsBr

BaSr2I6
Space group P2_1/c (No. 14), 36 atoms in the conventional cell
Cell: a = 9.745 Å, b = 9.720 Å, c = 17.622 Å, β = 116.21 °
Ba ×4 at 0.0822 0.6919 0.4117
Sr ×4 at 0.6784 0.6637 0.0819
Sr ×4 at 0.3721 0.9487 0.7455
I ×4 at 0.0588 0.3454 0.4394
I ×4 at 0.3050 0.3014 0.7228
I ×4 at 0.3845 0.6771 0.8717
I ×4 at 0.2335 0.9693 0.5433
I ×4 at 0.5657 0.0934 0.9231
I ×4 at 0.9744 0.0175 0.2791
Volume 374.4 Å³ per formula unit, formation energy -405 kcal/mol